Crystal structures of PbNb2O6 (computed, ±7 meV/atom)

1) R3m, 121.3 Å³ per formula unit, energy above the lowest 2 meV/atom
   Nb: 6 O at 1.81–2.15 Å
   Pb: 3 to 9 O at 2.27–2.94 Å
   O: 2 Nb at 1.81–2.15 Å, 0 to 2 Pb at 2.27–2.94 Å
2) R-3, 120.7 Å³ per formula unit, energy above the lowest 0 meV/atom
   Nb: 6 O at 1.81–2.17 Å
   Pb: 3 to 12 O at 2.29–2.89 Å
   O: 2 Nb at 1.81–2.17 Å, 0 to 2 Pb at 2.29–2.89 Å
3) Cc, 124.1 Å³ per formula unit, energy above the lowest 22 meV/atom
   Nb: 6 O at 1.80–2.31 Å
   Pb: 6 to 9 O at 2.34–3.06 Å
   O: 2 Nb at 1.80–2.31 Å, 0 to 2 Pb at 2.34–3.06 Å
4) P1, 125.7 Å³ per formula unit, energy above the lowest 23 meV/atom
   Nb: 6 O at 1.78–2.37 Å
   Pb: 6 to 10 O at 2.34–3.09 Å
   O: 2 Nb at 1.78–2.37 Å, 0 to 3 Pb at 2.34–3.09 Å

Crystal structures of Pb2FeNbO6

a) Fm-3m, 125.7 Å³ per formula unit, relative energy 30 meV/atom; a = 7.951 Å
   Nb (0.000, 0.000, 0.000): 6 O at 1.98 Å
   Fe (0.500, 0.500, 0.500): 6 O at 2.00 Å
   Pb (0.250, 0.250, 0.250): 12 O at 2.81 Å
   O (0.752, 0.500, 0.500): 1 Nb at 1.98 Å, 1 Fe at 2.00 Å, 4 Pb at 2.81 Å

b) Amm2, 129.1 Å³ per formula unit, relative energy 0 meV/atom; a = 7.964 Å, b = 5.664 Å, c = 5.726 Å
   Nb (0.500, 0.000, 0.027): 6 O at 1.86–2.18 Å
   Fe (0.000, 0.000, 0.010): 6 O at 1.94–2.11 Å
   Pb (0.220, 0.000, 0.553): 9 O at 2.40–2.96 Å
   O (0.500, 0.753, 0.734): 2 Nb at 1.86–2.18 Å, 2 Pb at 2.83 Å
   O (0.000, 0.762, 0.726): 2 Fe at 1.94–2.11 Å, 4 Pb at 2.42–2.96 Å
   O (0.256, 0.000, 0.968): 1 Nb at 1.97 Å, 1 Fe at 2.05 Å, 3 Pb at 2.40–2.89 Å

Crystal structures of KPb2Nb5O15 (±15 kJ/mol)

A) Cm, 316.2 Å³ per formula unit, relative energy 0.0 kJ/mol; a = 18.198 Å, b = 17.706 Å, c = 3.926 Å, β = 90.6 °
   K: 13 to 15 O at 2.78–3.50 Å
   Nb: 6 O at 1.79–2.32 Å
   Pb: 8 to 10 O at 2.42–3.08 Å
   O: 2 Nb at 1.79–2.32 Å, 0 to 2 K at 2.78–3.50 Å, 0 to 3 Pb at 2.42–3.08 Å

B) P1, 315.5 Å³ per formula unit, relative energy 4.0 kJ/mol; a = 3.952 Å, b = 12.550 Å, c = 12.723 Å, α = 89.9 °, β = 89.4 °, γ = 89.9 °
   K: 13 O at 2.76–3.53 Å
   Nb: 6 O at 1.80–2.22 Å
   Pb: 7 to 11 O at 2.36–3.05 Å
   O: 2 Nb at 1.80–2.22 Å, 0 to 3 Pb at 2.36–3.05 Å, 0 to 2 K at 2.76–3.53 Å

Crystal structures of PbNd3N (±0.8 kcal/mol)

1) Imm2, 128.7 Å³ per formula unit, relative energy 18.4 kcal/mol; a = 4.429 Å, b = 4.940 Å, c = 11.769 Å
   Nd (0.500, 0.000, 0.265): 1 N at 2.22 Å, 4 Pb at 3.32 Å, 8 Nd at 3.60–3.95 Å
   Nd (0.500, 0.500, 0.487): 2 N at 2.50 Å, 8 Nd at 3.36–3.95 Å, 4 Pb at 3.46–4.06 Å
   Nd (0.000, 0.000, 0.531): 2 N at 2.39 Å, 8 Nd at 3.36–3.83 Å, 4 Pb at 3.50–4.02 Å
   Pb (0.000, 0.500, 0.261): 12 Nd at 3.32–4.06 Å
   N (0.500, 0.000, 0.454): 5 Nd at 2.22–2.50 Å
2) Pm-3m, 120.0 Å³ per formula unit, relative energy 0.0 kcal/mol; a = 4.932 Å
   Nd (0.500, 0.500, 0.000): 2 N at 2.47 Å, 8 Nd at 3.49 Å, 4 Pb at 3.49 Å
   Pb (0.000, 0.000, 0.000): 12 Nd at 3.49 Å
   N (0.500, 0.500, 0.500): 6 Nd at 2.47 Å

Relaxed crystal structures (±6 kJ/mol per atom)

Nd3PbC
Space group Pm-3m (No. 221), 5 atoms in the conventional cell
Cell: a = 5.030 Å
Nd ×3 at 0.5000 0.0000 0.0000
Pb ×1 at 0.5000 0.5000 0.5000
C ×1 at 0.0000 0.0000 0.0000
Volume 127.3 Å³ per formula unit, formation energy -302 kJ/mol

---

AgBiW2O8
Space group C2/m (No. 12), 48 atoms in the conventional cell
Cell: a = 10.118 Å, b = 10.944 Å, c = 7.234 Å, β = 127.86 °
Ag ×4 at 0.8024 0.5000 0.9848
Bi ×4 at 0.0000 0.7132 0.5000
W ×4 at 0.0000 0.1589 0.0000
W ×4 at 0.7158 0.5000 0.4789
O ×8 at 0.7235 0.6215 0.2641
O ×8 at 0.9440 0.7425 0.1364
O ×4 at 0.0601 0.5000 0.3408
O ×8 at 0.3280 0.3741 0.4054
O ×4 at 0.4792 0.5000 0.1596
Volume 158.1 Å³ per formula unit, formation energy -2082 kJ/mol

---

PuOs2Si2
Space group I4/mmm (No. 139), 10 atoms in the conventional cell
Cell: a = 4.123 Å, c = 9.736 Å
Pu ×2 at 0.5000 0.5000 0.5000
Si ×4 at 0.5000 0.5000 0.1265
Os ×4 at 0.5000 0.0000 0.2500
Volume 82.8 Å³ per formula unit, formation energy -290 kJ/mol

Relaxed crystal structures (±0.05 eV/atom)

### Ni3Pb
Space group Pm-3m (No. 221), 4 atoms in the conventional cell
Cell: a = 3.758 Å
Ni ×3 at 0.5000 0.0000 0.0000; neighbours 4 Pb at 2.66 Å, 8 Ni at 2.66 Å
Pb ×1 at 0.5000 0.5000 0.5000; neighbours 12 Ni at 2.66 Å
Volume 53.1 Å³ per formula unit, formation energy 0.050 eV/atom

---

### Li2AgAu
Space group Fm-3m (No. 225), 16 atoms in the conventional cell
Cell: a = 6.170 Å
Li ×8 at 0.7500 0.2500 0.7500; neighbours 4 Ag at 2.67 Å, 4 Au at 2.67 Å, 6 Li at 3.08 Å
Ag ×4 at 0.5000 0.0000 0.0000; neighbours 8 Li at 2.67 Å, 6 Au at 3.08 Å
Au ×4 at 0.5000 0.0000 0.5000; neighbours 8 Li at 2.67 Å, 6 Ag at 3.08 Å
Volume 58.7 Å³ per formula unit, formation energy −0.302 eV/atom

---

### ErCu4Cd
Space group F-43m (No. 216), 24 atoms in the conventional cell
Cell: a = 7.130 Å
Er ×4 at 0.7500 0.2500 0.2500; neighbours 12 Cu at 2.96 Å, 4 Cd at 3.09 Å
Cd ×4 at 0.5000 0.0000 0.0000; neighbours 12 Cu at 2.95 Å, 4 Er at 3.09 Å
Cu ×16 at 0.1258 0.8742 0.8742; neighbours 6 Cu at 2.51–2.54 Å, 3 Cd at 2.95 Å, 3 Er at 2.96 Å
Volume 90.6 Å³ per formula unit, formation energy −0.269 eV/atom

---

### CuC2N4S2
Space group P1 (No. 1), 36 atoms in the conventional cell
Cell: a = 5.739 Å, b = 9.505 Å, c = 12.070 Å, α = 99.74 °, β = 93.47 °, γ = 94.79 °
Cu ×1 at 0.3571 0.7124 0.3681; neighbours 4 N at 1.94–2.19 Å, 1 S at 2.37 Å
Cu ×1 at 0.3712 0.8335 0.8567; neighbours 3 N at 1.92–1.99 Å, 1 S at 2.31 Å
Cu ×1 at 0.7930 0.2790 0.6256; neighbours 4 N at 1.95–2.26 Å, 1 S at 2.38 Å
Cu ×1 at 0.6826 0.1727 0.1507; neighbours 3 N at 1.91–1.97 Å, 1 S at 2.31 Å
C ×1 at 0.3192 0.9870 0.2669; neighbours 1 N at 1.16 Å, 1 S at 1.65 Å
C ×1 at 0.2132 0.5182 0.7708; neighbours 1 N at 1.17 Å, 1 S at 1.65 Å
C ×1 at 0.7432 0.0050 0.7342; neighbours 1 N at 1.16 Å, 1 S at 1.66 Å
C ×1 at 0.6672 0.4898 0.2185; neighbours 1 N at 1.17 Å, 1 S at 1.64 Å
C ×1 at 0.8457 0.8734 0.0919; neighbours 1 N at 1.16 Å, 1 S at 1.79 Å
C ×1 at 0.8253 0.5850 0.5602; neighbours 1 N at 1.16 Å, 1 S at 1.80 Å
C ×1 at 0.2214 0.1364 0.9217; neighbours 1 N at 1.16 Å, 1 S at 1.80 Å
C ×1 at 0.3089 0.4078 0.4337; neighbours 1 N at 1.16 Å, 1 S at 1.79 Å
S ×1 at 0.6129 0.6571 0.2233; neighbours 1 C at 1.64 Å, 1 Cu at 2.37 Å
S ×1 at 0.7276 0.8489 0.7783; neighbours 1 C at 1.66 Å, 1 Cu at 2.31 Å
S ×1 at 0.1282 0.3460 0.7558; neighbours 1 C at 1.65 Å, 1 Cu at 2.38 Å
S ×1 at 0.3257 0.1458 0.2280; neighbours 1 C at 1.65 Å, 1 Cu at 2.31 Å
S ×1 at 0.9760 0.7416 0.9966; neighbours 2 N at 1.46–1.48 Å, 1 C at 1.79 Å
S ×1 at 0.8736 0.7434 0.4980; neighbours 2 N at 1.45 Å, 1 C at 1.80 Å
S ×1 at 0.0832 0.2663 0.0152; neighbours 2 N at 1.45–1.48 Å, 1 C at 1.80 Å
S ×1 at 0.2639 0.2494 0.4948; neighbours 2 N at 1.45 Å, 1 C at 1.79 Å
N ×1 at 0.2436 0.3926 0.0594; neighbours 1 S at 1.45 Å
N ×1 at 0.0120 0.2083 0.4804; neighbours 1 S at 1.46 Å, 1 Cu at 2.26 Å
N ×1 at 0.8122 0.6160 0.9545; neighbours 1 S at 1.46 Å
N ×1 at 0.6530 0.8066 0.4886; neighbours 1 S at 1.45 Å, 1 Cu at 2.19 Å
N ×1 at 0.3073 0.8777 0.2982; neighbours 1 C at 1.16 Å, 1 Cu at 1.94 Å
N ×1 at 0.2839 0.6390 0.7839; neighbours 1 C at 1.17 Å, 1 Cu at 1.92 Å
N ×1 at 0.7646 0.1113 0.6988; neighbours 1 C at 1.16 Å, 1 Cu at 1.95 Å
N ×1 at 0.7150 0.3719 0.2141; neighbours 1 C at 1.17 Å, 1 Cu at 1.91 Å
N ×1 at 0.1227 0.7523 0.4818; neighbours 1 S at 1.45 Å, 1 Cu at 1.99 Å
N ×1 at 0.2029 0.8264 0.9915; neighbours 1 S at 1.48 Å, 1 Cu at 1.95 Å
N ×1 at 0.4875 0.2151 0.5400; neighbours 1 S at 1.45 Å, 1 Cu at 1.98 Å
N ×1 at 0.8554 0.1816 0.0170; neighbours 1 S at 1.48 Å, 1 Cu at 1.95 Å
N ×1 at 0.7562 0.9716 0.1331; neighbours 1 C at 1.16 Å, 1 Cu at 1.97 Å
N ×1 at 0.7981 0.4755 0.5895; neighbours 1 C at 1.16 Å, 1 Cu at 1.99 Å
N ×1 at 0.3143 0.0402 0.8791; neighbours 1 C at 1.16 Å, 1 Cu at 1.99 Å
N ×1 at 0.3323 0.5152 0.4011; neighbours 1 C at 1.16 Å, 1 Cu at 1.98 Å
Volume 161.2 Å³ per formula unit, formation energy 0.864 eV/atom

---

### Sb2Cl7F3
Space group C2 (No. 5), 48 atoms in the conventional cell
Cell: a = 18.006 Å, b = 7.486 Å, c = 12.674 Å, β = 134.08 °
Sb ×4 at 0.7818 0.0712 0.3348; neighbours 3 F at 1.87–2.05 Å, 3 Cl at 2.27–2.29 Å
Sb ×4 at 0.5496 0.5052 0.7725; neighbours 2 F at 2.10 Å, 4 Cl at 2.28 Å
Cl ×4 at 0.4431 0.4559 0.8083; neighbours 1 Sb at 2.29 Å
Cl ×4 at 0.5414 0.2217 0.6977; neighbours 1 Sb at 2.29 Å
Cl ×4 at 0.4598 0.8097 0.2278; neighbours 1 Sb at 2.29 Å
Cl ×4 at 0.7082 0.0695 0.4251; neighbours 1 Sb at 2.27 Å
Cl ×4 at 0.6375 0.0739 0.0884; neighbours 1 Sb at 2.28 Å
Cl ×4 at 0.7080 0.4809 0.0071; neighbours 1 Sb at 2.28 Å
Cl ×4 at 0.8201 0.3699 0.3631; neighbours 1 Sb at 2.29 Å
F ×4 at 0.8748 0.0571 0.2964; neighbours 2 Sb at 2.04–2.10 Å
F ×4 at 0.7943 0.8231 0.3400; neighbours 1 Sb at 1.87 Å
F ×4 at 0.4237 0.5443 0.5445; neighbours 2 Sb at 2.05–2.11 Å
Volume 306.8 Å³ per formula unit, formation energy −1.296 eV/atom

---

### LiBa2TbSnO6
Space group Cm (No. 8), 22 atoms in the conventional cell
Cell: a = 10.201 Å, b = 5.923 Å, c = 6.293 Å, β = 121.59 °
Ba ×2 at 0.2344 0.0000 0.7262; neighbours 12 O at 2.86–3.55 Å
Ba ×2 at 0.7870 0.0000 0.3609; neighbours 10 O at 2.56–3.53 Å
Li ×2 at 0.6053 0.0000 0.8867; neighbours 3 O at 1.84–1.86 Å
Tb ×2 at 0.0006 0.0000 0.0072; neighbours 6 O at 2.20–2.36 Å
Sn ×2 at 0.4866 0.0000 0.4550; neighbours 6 O at 2.00–2.22 Å
O ×2 at 0.7334 0.0000 0.7589; neighbours 1 Li at 1.86 Å, 1 Sn at 2.22 Å, 1 Tb at 2.33 Å, 4 Ba at 2.83–3.53 Å
O ×2 at 0.2585 0.0000 0.2011; neighbours 1 Sn at 2.02 Å, 1 Tb at 2.25 Å, 4 Ba at 2.87–3.44 Å
O ×4 at 0.4773 0.7648 0.7083; neighbours 1 Li at 1.84 Å, 1 Sn at 2.16 Å, 1 Tb at 2.36 Å, 3 Ba at 2.56–3.01 Å
O ×4 at 0.5318 0.2479 0.2866; neighbours 1 Sn at 2.00 Å, 1 Tb at 2.20 Å, 4 Ba at 2.81–3.55 Å
Volume 161.9 Å³ per formula unit, formation energy −2.776 eV/atom

E5NiPb3 in P6_3/mcm (No. 193): E = La, Ce, Pr, Tb, Dy, Ho, Er, Tm and Lu (±5 kJ/mol per atom)

| compound | a (Å) | c (Å) | volume per formula unit (Å³) | E–Ni distance (Å) | formation energy from the elements (kJ/mol) |
| --- | --- | --- | --- | --- | --- |
| La5NiPb3 | 9.565 | 6.990 | 276.9 | 2.92 | -590 |
| Ce5NiPb3 | 9.483 | 6.821 | 265.6 | 2.88 | -592 |
| Pr5NiPb3 | 9.392 | 6.771 | 258.6 | 2.86 | -610 |
| Tb5NiPb3 | 9.090 | 6.577 | 235.3 | 2.76 | -609 |
| Dy5NiPb3 | 9.042 | 6.559 | 232.2 | 2.75 | -605 |
| Ho5NiPb3 | 9.001 | 6.535 | 229.3 | 2.73 | -599 |
| Er5NiPb3 | 8.964 | 6.525 | 227.0 | 2.72 | -586 |
| Tm5NiPb3 | 8.932 | 6.508 | 224.8 | 2.71 | -574 |
| Lu5NiPb3 | 8.836 | 6.444 | 217.9 | 2.68 | -544 |

E12Ni6Pb in Im-3 (No. 204): E = La, Pr, Nd, Tb, Dy and Ho (±0.05 eV per atom)

| compound | a (Å) | volume per formula unit (Å³) | E–Ni distance (Å) | formation energy (eV per formula unit) |
| --- | --- | --- | --- | --- |
| La12Ni6Pb | 10.214 | 532.8 | 2.78 | −5.42 |
| Pr12Ni6Pb | 9.947 | 492.1 | 2.71 | −6.26 |
| Nd12Ni6Pb | 9.889 | 483.5 | 2.69 | −6.35 |
| Tb12Ni6Pb | 9.678 | 453.3 | 2.64 | −7.07 |
| Dy12Ni6Pb | 9.617 | 444.8 | 2.62 | −7.32 |
| Ho12Ni6Pb | 9.578 | 439.4 | 2.61 | −7.48 |

Relaxed crystal structures

### Ni3Pb2S2
Space group R-3m (No. 166), 21 atoms in the conventional cell
Cell: a = 5.568 Å, c = 13.479 Å
Ni ×9 at 0.5000 0.0000 0.5000; neighbours 2 S at 2.18 Å
Pb ×3 at 0.6667 0.3333 0.8333; neighbours 8 S at 3.02–3.54 Å
Pb ×3 at 0.0000 0.0000 0.0000; neighbours 6 S at 3.31 Å
S ×6 at 0.6667 0.3333 0.0573; neighbours 3 Ni at 2.18 Å, 7 Pb at 3.02–3.54 Å
Volume 120.6 Å³ per formula unit, formation energy -2.76 eV per formula unit
Same arrangement of atoms: Ni3Pb2Se2, Co3In2S2, Tl2Rh3S2, Ni3In2S2

### Ni3Pb2S2
Space group I2_13 (No. 199), 28 atoms in the conventional cell
Cell: a = 7.914 Å
Ni ×12 at 0.0000 0.2500 0.9912; neighbours 2 S at 2.15 Å
Pb ×8 at 0.2522 0.2522 0.2522; neighbours 7 S at 3.11–3.54 Å
S ×8 at 0.4788 0.4788 0.4788; neighbours 3 Ni at 2.15 Å, 7 Pb at 3.11–3.54 Å
Volume 123.9 Å³ per formula unit, formation energy -2.54 eV per formula unit

### Ni3Pb2SeS
Space group R3m (No. 160), 21 atoms in the conventional cell
Cell: a = 5.576 Å, c = 13.823 Å
Ni ×9 at 0.8308 0.6617 0.1640; neighbours 1 S at 2.17 Å, 1 Se at 2.30 Å
Pb ×3 at 0.6667 0.3333 0.3329; neighbours 3 Se at 3.30 Å, 3 S at 3.31 Å
Pb ×3 at 0.3333 0.6667 0.1709; neighbours 1 S at 3.02 Å, 4 Se at 3.08–3.56 Å
Se ×3 at 0.0000 0.0000 0.2813; neighbours 3 Ni at 2.30 Å, 7 Pb at 3.08–3.56 Å
S ×3 at 0.6667 0.3333 0.0564; neighbours 3 Ni at 2.17 Å, 4 Pb at 3.02–3.31 Å
Volume 124.1 Å³ per formula unit, formation energy -2.48 eV per formula unit

### Ni3Pb2Se2
Space group R-3m (No. 166), 21 atoms in the conventional cell
Cell: a = 5.584 Å, c = 14.194 Å
Ni ×9 at 0.1667 0.8333 0.8333; neighbours 2 Se at 2.30 Å
Pb ×3 at 0.3333 0.6667 0.6667; neighbours 6 Se at 3.31 Å
Pb ×3 at 0.6667 0.3333 0.8333; neighbours 8 Se at 3.10–3.62 Å
Se ×6 at 0.0000 0.0000 0.7181; neighbours 3 Ni at 2.30 Å, 7 Pb at 3.10–3.62 Å
Volume 127.8 Å³ per formula unit, formation energy -2.20 eV per formula unit
Same arrangement of atoms: Tl2Rh3S2, Ni3In2Se2, Ni3Pb2S2, Ni3In2S2

### Tb12Ni6Pb
Space group Im-3 (No. 204), 38 atoms in the conventional cell
Cell: a = 9.678 Å
Tb ×24 at 0.6974 0.8122 0.0000; neighbours 4 Ni at 2.64–3.48 Å, 1 Pb at 3.45 Å, 10 Tb at 3.58–3.82 Å
Ni ×12 at 0.5000 0.0000 0.8759; neighbours 1 Ni at 2.40 Å, 8 Tb at 2.64–3.48 Å
Pb ×2 at 0.0000 0.0000 0.0000; neighbours 12 Tb at 3.45 Å
Volume 453.3 Å³ per formula unit, formation energy -7.07 eV per formula unit
Same arrangement of atoms: Gd12Co6Pb, Nd12Co6Pb, Nd12Ni6Sn, Pr12Co6In

### Tm2Ni2Pb
Space group Cmmm (No. 65), 10 atoms in the conventional cell
Cell: a = 4.054 Å, b = 13.785 Å, c = 3.523 Å
Tm ×4 at 0.5000 0.3603 0.5000; neighbours 6 Ni at 2.81–2.84 Å, 4 Pb at 3.30 Å, 7 Tm at 3.52–4.05 Å
Ni ×4 at 0.5000 0.1990 0.0000; neighbours 2 Ni at 2.47 Å, 1 Pb at 2.74 Å, 6 Tm at 2.81–2.84 Å
Pb ×2 at 0.5000 0.0000 0.0000; neighbours 2 Ni at 2.74 Å, 8 Tm at 3.30 Å, 2 Pb at 3.52 Å
Volume 98.4 Å³ per formula unit, formation energy -2.94 eV per formula unit

Mixtures of solids and their lowest-energy products at 0 K

PbO2 + 2 Tl → PbO + Tl2O
Formation energies (kcal/mol): PbO2 -65; Tl 0; PbO -52; Tl2O -39.
ΔE = 1×(-52) + 1×(-39) − 1×(-65) − 2×(0) = -26 ± 2 kcal/mol

ScCl3 + HgCl2: no products of lower energy found

NaF + IrF3: no products of lower energy found